## Lowest-energy products of mixtures of solids, 0 K (calculated)

3 ZnI2 + 2 Lu -> 3 Zn + 2 LuI3   -4.81 ± 0.2 eV
Nd2O3 + Cs2O -> 2 CsNdO2   -0.83 ± 0.13 eV
Sc2O3 + In: no products of lower energy found
SmI3 + TiI4: no products of lower energy found
LiCl + GeCl4: no products of lower energy found
ErCl3 + 3 LiCl -> Li3ErCl6   -0.36 ± 0.07 eV


Hg2Cl2 + 2 Cu = 2 Hg + 2 CuCl   -2 ± 3 kcal/mol
3 FeI2 + 2 Nd = 3 Fe + 2 NdI3   -202 ± 5 kcal/mol


AcI3 + NbI5: no products of lower energy found
PbTe + Ca ⟶ Pb + CaTe   -298 ± 11 kJ/mol
RuSe2 + Sb2Se3: no products of lower energy found
Eu2S3 + Mn ⟶ 2 EuS + MnS   -204 ± 20 kJ/mol
RbCl + YbCl3: no products of lower energy found
LuF3 + Ti: no products of lower energy found